Relaxed crystal structures (calculated, ±3 kJ/mol per atom)

### CaLaMnSnO6
Space group Pc (No. 7), 20 atoms in the conventional cell
Cell: a = 5.551 Å, b = 5.736 Å, c = 9.445 Å, β = 125.47 °
Ca ×2 at 0.7626 0.1955 0.2519; neighbours 8 O at 2.37–2.75 Å
La ×2 at 0.2389 0.7014 0.2494; neighbours 10 O at 2.39–3.33 Å
Mn ×2 at 0.4988 0.7520 0.9990; neighbours 6 O at 1.91–2.15 Å
Sn ×2 at 0.9998 0.2473 0.0011; neighbours 6 O at 2.00–2.10 Å
O ×2 at 0.6567 0.2226 0.7396; neighbours 1 Mn at 1.91 Å, 1 Sn at 2.07 Å, 2 La at 2.41–3.21 Å, 1 Ca at 2.46 Å
O ×2 at 0.8324 0.9514 0.0408; neighbours 1 Mn at 2.01 Å, 1 Sn at 2.07 Å, 1 La at 2.42 Å, 2 Ca at 2.64–2.66 Å
O ×2 at 0.2416 0.9509 0.4534; neighbours 1 Sn at 2.00 Å, 1 Mn at 2.10 Å, 1 La at 2.39 Å, 2 Ca at 2.61–2.75 Å
O ×2 at 0.1610 0.4519 0.4553; neighbours 1 Mn at 2.04 Å, 1 Sn at 2.10 Å, 1 Ca at 2.41 Å, 2 La at 2.64–2.70 Å
O ×2 at 0.7561 0.4435 0.0494; neighbours 1 Sn at 2.01 Å, 1 Mn at 2.15 Å, 1 Ca at 2.37 Å, 2 La at 2.66–2.74 Å
O ×2 at 0.3520 0.7270 0.7601; neighbours 1 Mn at 1.91 Å, 1 Sn at 2.07 Å, 1 Ca at 2.37 Å, 2 La at 2.52–3.33 Å
Volume 122.5 Å³ per formula unit, formation energy -2673 kJ/mol

### Ca9LaMn6Ti4O30
Space group P1 (No. 1), 100 atoms in the conventional cell
Cell: a = 5.313 Å, b = 5.347 Å, c = 37.768 Å, α = 89.96 °, β = 89.99 °, γ = 89.96 °
Ca: neighbours 10 to 12 O at 2.32–3.15 Å
La: neighbours 12 O at 2.39–3.15 Å
Ti: neighbours 6 O at 1.88–1.98 Å
Mn: neighbours 6 O at 1.85–2.00 Å
O: neighbours 0 to 2 Ti at 1.88–1.98 Å, 2 to 4 Ca at 2.32–3.15 Å, 0 to 2 Mn at 1.85–2.00 Å, 0 to 2 La at 2.39–3.15 Å
Volume 536.5 Å³ per formula unit, formation energy -14282 kJ/mol

### Ca9LaMn2Ti8O30
Space group P1 (No. 1), 100 atoms in the conventional cell
Cell: a = 5.347 Å, b = 5.402 Å, c = 38.403 Å, α = 90.00 °, β = 90.15 °, γ = 90.01 °
Ca: neighbours 10 to 11 O at 2.32–3.14 Å
La: neighbours 12 O at 2.39–3.21 Å
Ti: neighbours 6 O at 1.79–2.12 Å
Mn: neighbours 6 O at 1.86–2.14 Å
O: neighbours 0 to 2 Ti at 1.79–2.12 Å, 2 to 4 Ca at 2.32–3.14 Å, 0 to 2 La at 2.39–3.21 Å, 0 to 2 Mn at 1.86–2.14 Å
Volume 554.6 Å³ per formula unit, formation energy -16001 kJ/mol

### CaLaMnTiO6
Space group P1 (No. 1), 20 atoms in the conventional cell
Cell: a = 5.500 Å, b = 5.564 Å, c = 7.583 Å, α = 89.59 °, β = 89.67 °, γ = 86.80 °
Ca ×1 at 0.5112 0.4574 0.2509; neighbours 9 O at 2.38–3.14 Å
Ca ×1 at 0.0035 0.0441 0.7496; neighbours 8 O at 2.36–2.66 Å
La ×1 at 0.9976 0.9643 0.2500; neighbours 12 O at 2.40–3.31 Å
La ×1 at 0.4919 0.5326 0.7504; neighbours 12 O at 2.41–3.19 Å
Ti ×1 at 0.9996 0.4984 0.0003; neighbours 6 O at 1.92–1.97 Å
Ti ×1 at 0.4997 0.0020 0.5014; neighbours 6 O at 1.92–1.98 Å
Mn ×1 at 0.9993 0.4990 0.4989; neighbours 6 O at 1.92–2.20 Å
Mn ×1 at 0.5008 0.9994 0.9999; neighbours 6 O at 1.92–2.20 Å
O ×1 at 0.9296 0.4801 0.7469; neighbours 1 Mn at 1.92 Å, 1 Ti at 1.97 Å, 2 La at 2.41–3.12 Å, 1 Ca at 2.44 Å
O ×1 at 0.4318 0.0207 0.2479; neighbours 1 Mn at 1.92 Å, 1 Ti at 1.96 Å, 2 La at 2.43–3.11 Å, 2 Ca at 2.49–3.14 Å
O ×1 at 0.7975 0.2317 0.0381; neighbours 1 Ti at 1.92 Å, 1 Mn at 2.16 Å, 2 La at 2.41–3.17 Å, 2 Ca at 2.54–2.65 Å
O ×1 at 0.2856 0.2912 0.5359; neighbours 1 Mn at 1.92 Å, 1 Ti at 1.96 Å, 2 La at 2.44–3.31 Å, 2 Ca at 2.66 Å
O ×1 at 0.7714 0.1995 0.4650; neighbours 1 Ti at 1.92 Å, 1 Mn at 2.16 Å, 2 La at 2.40–3.19 Å, 2 Ca at 2.55–2.63 Å
O ×1 at 0.2849 0.2804 0.9619; neighbours 1 Mn at 1.93 Å, 1 Ti at 1.95 Å, 2 La at 2.44–3.25 Å, 2 Ca at 2.65–2.74 Å
O ×1 at 0.7067 0.7125 0.0414; neighbours 1 Mn at 1.93 Å, 1 Ti at 1.97 Å, 1 Ca at 2.41 Å, 2 La at 2.71–2.73 Å
O ×1 at 0.2267 0.8073 0.5409; neighbours 1 Ti at 1.92 Å, 1 Mn at 2.20 Å, 1 Ca at 2.36 Å, 2 La at 2.59–2.66 Å
O ×1 at 0.7125 0.7078 0.4593; neighbours 1 Mn at 1.93 Å, 1 Ti at 1.98 Å, 1 Ca at 2.43 Å, 2 La at 2.68–2.71 Å
O ×1 at 0.1919 0.7726 0.9567; neighbours 1 Ti at 1.93 Å, 1 Mn at 2.20 Å, 1 Ca at 2.37 Å, 2 La at 2.59–2.67 Å
O ×1 at 0.5784 0.9831 0.7529; neighbours 1 Mn at 1.92 Å, 1 Ti at 1.96 Å, 1 Ca at 2.38 Å, 2 La at 2.58–3.07 Å
O ×1 at 0.0794 0.5158 0.2518; neighbours 1 Mn at 1.93 Å, 1 Ti at 1.96 Å, 1 Ca at 2.38 Å, 2 La at 2.51–3.13 Å
Volume 115.8 Å³ per formula unit, formation energy -3102 kJ/mol

### Na4CaLaP3O12
Space group P1 (No. 1), 126 atoms in the conventional cell
Cell: a = 9.172 Å, b = 9.289 Å, c = 21.933 Å, α = 89.89 °, β = 89.73 °, γ = 60.99 °
Na: neighbours 5 to 9 O at 2.22–3.04 Å
Ca: neighbours 6 to 8 O at 2.24–2.87 Å
La: neighbours 7 to 8 O at 2.33–2.80 Å
P: neighbours 4 O at 1.52–1.56 Å
O: neighbours 1 P at 1.52–1.56 Å, 1 to 4 Na at 2.22–3.04 Å, 0 to 1 Ca at 2.24–2.87 Å, 0 to 1 La at 2.33–2.80 Å
Volume 272.4 Å³ per formula unit, formation energy -5863 kJ/mol

### Na7CaLa3P6O24
Space group P1 (No. 1), 123 atoms in the conventional cell
Cell: a = 9.208 Å, b = 9.363 Å, c = 22.087 Å, α = 90.46 °, β = 90.07 °, γ = 119.27 °
Na: neighbours 5 to 9 O at 2.15–3.04 Å
Ca: neighbours 7 O at 2.28–3.02 Å
La: neighbours 7 to 9 O at 2.29–3.40 Å
P: neighbours 4 O at 1.52–1.56 Å
O: neighbours 1 P at 1.52–1.56 Å, 0 to 3 Na at 2.15–3.04 Å, 0 to 1 Ca at 2.28–3.02 Å, 0 to 2 La at 2.29–3.40 Å
Volume 553.7 Å³ per formula unit, formation energy -11641 kJ/mol